Crystal structures (computed, machine-learned potential, ±0.7 kcal/mol per atom)

Na5CrO4
Space group Pbca (No. 61), 80 atoms in the conventional cell
Cell: a = 10.237 Å, b = 10.544 Å, c = 10.362 Å
Na ×8 at 0.1066 0.1644 0.1114; neighbours 4 O at 2.25–2.37 Å
Na ×8 at 0.1116 0.8599 0.4001; neighbours 4 O at 2.27–2.43 Å
Na ×8 at 0.1189 0.6046 0.1681; neighbours 4 O at 2.28–2.34 Å
Na ×8 at 0.1243 0.4068 0.3494; neighbours 4 O at 2.27–2.34 Å
Na ×8 at 0.1564 0.1356 0.3812; neighbours 4 O at 2.32–2.38 Å
Cr ×8 at 0.1472 0.8853 0.1251; neighbours 4 O at 1.90–1.93 Å
O ×8 at 0.0229 0.7654 0.0558; neighbours 1 Cr at 1.93 Å, 5 Na at 2.27–2.38 Å
O ×8 at 0.0556 0.9983 0.2373; neighbours 1 Cr at 1.91 Å, 5 Na at 2.25–2.33 Å
O ×8 at 0.2409 0.0044 0.0213; neighbours 1 Cr at 1.91 Å, 5 Na at 2.32–2.43 Å
O ×8 at 0.2399 0.7732 0.2359; neighbours 1 Cr at 1.90 Å, 5 Na at 2.28–2.34 Å
Volume 139.8 Å³ per formula unit, formation energy -384 kcal/mol

---

NaCrO3
Space group R3m (No. 160), 15 atoms in the conventional cell
Cell: a = 5.312 Å, c = 6.656 Å
Na ×3 at 0.3333 0.6667 0.1917; neighbours 12 O at 2.45–2.96 Å
Cr ×3 at 0.3333 0.6667 0.7064; neighbours 6 O at 1.68–2.16 Å
O ×9 at 0.5005 0.4995 0.4782; neighbours 2 Cr at 1.68–2.16 Å, 4 Na at 2.45–2.96 Å
Volume 54.2 Å³ per formula unit, formation energy -206 kcal/mol
Same arrangement of atoms: LaWN3, RbNbO3, RbPtO3

---

NaCr3O8
Space group Pnnm (No. 58), 24 atoms in the conventional cell
Cell: a = 6.437 Å, b = 8.626 Å, c = 5.490 Å
Na ×2 at 0.5000 0.0000 0.0000; neighbours 6 O at 2.23–2.32 Å
Cr ×2 at 0.0000 0.0000 0.0000; neighbours 6 O at 1.97–2.00 Å
Cr ×4 at 0.2892 0.6535 0.0000; neighbours 4 O at 1.58–1.69 Å
O ×4 at 0.9075 0.2209 0.0000; neighbours 2 Cr at 1.67–2.00 Å
O ×4 at 0.5042 0.7416 0.0000; neighbours 1 Cr at 1.58 Å, 1 Na at 2.23 Å
O ×8 at 0.7858 0.9588 0.7520; neighbours 2 Cr at 1.69–1.97 Å, 1 Na at 2.32 Å
Volume 152.4 Å³ per formula unit, formation energy -518 kcal/mol